GeO2 polymorphs (computed, from a machine-learned potential, ±1.9 kJ/mol)

a) P4_2/mnm, 27.4 Å³ per formula unit, energy above the lowest 0.0 kJ/mol; a = 4.380 Å, c = 2.856 Å
   Ge: 6 O at 1.87–1.89 Å, 2 Ge at 2.86 Å
   O: 3 Ge at 1.87–1.89 Å

b) C2/c, 38.7 Å³ per formula unit, energy above the lowest 26.2 kJ/mol; a = 7.341 Å, b = 13.063 Å, c = 7.315 Å, β = 117.9 °
   Ge: 4 O at 1.70–1.75 Å
   O: 2 Ge at 1.70–1.75 Å

c) P3_121, 40.0 Å³ per formula unit, energy above the lowest 17.6 kJ/mol; a = 4.961 Å, c = 5.632 Å
   Ge: 4 O at 1.73 Å
   O: 2 Ge at 1.73 Å

d) P1, 38.8 Å³ per formula unit, energy above the lowest 472.3 kJ/mol; a = 4.767 Å, b = 5.073 Å, c = 5.446 Å, α = 87.5 °, β = 87.2 °, γ = 62.3 °
   Ge: 2 to 3 O at 1.80–2.02 Å, 2 Ge at 2.40–2.49 Å
   O: 1 O at 1.47–1.52 Å, 1 to 2 Ge at 1.80–2.02 Å

e) P4_12_12, 43.2 Å³ per formula unit, energy above the lowest 23.2 kJ/mol; a = 4.954 Å, c = 7.043 Å
   Ge: 4 O at 1.74 Å
   O: 2 Ge at 1.74 Å

f) Pbcn, 26.9 Å³ per formula unit, energy above the lowest 10.1 kJ/mol; a = 4.280 Å, b = 5.293 Å, c = 4.742 Å
   Ge: 6 O at 1.85–1.92 Å
   O: 3 Ge at 1.85–1.92 Å

g) P3_221, 40.0 Å³ per formula unit, energy above the lowest 17.6 kJ/mol; a = 4.958 Å, c = 5.635 Å
   Ge: 4 O at 1.73 Å
   O: 2 Ge at 1.73 Å

h) Pa-3, 25.3 Å³ per formula unit, energy above the lowest 69.0 kJ/mol; a = 4.662 Å
   Ge: 6 O at 1.91 Å
   O: 3 Ge at 1.91 Å

GeS polymorphs (±7 meV/atom)

1) Pnma, 40.7 Å³ per formula unit, energy above the lowest 0 meV/atom; a = 10.459 Å, b = 3.599 Å, c = 4.326 Å
   Ge (0.377, 0.250, 0.874): 3 S at 2.43 Å
   S (0.150, 0.250, 0.003): 3 Ge at 2.43 Å
2) Cmc2_1, 41.4 Å³ per formula unit, energy above the lowest 9 meV/atom; a = 3.600 Å, b = 10.673 Å, c = 4.306 Å
   Ge (0.000, 0.374, 0.314): 3 S at 2.42 Å
   S (0.000, 0.154, 0.186): 3 Ge at 2.42 Å

GeSe2 polymorphs

a) I-42d, 78.4 Å³ per formula unit, relative energy 0 meV/atom
   Ge: 4 Se at 2.36 Å
   Se: 2 Ge at 2.36 Å

b) Fdd2, 85.8 Å³ per formula unit, relative energy 8 meV/atom
   Ge: 4 Se at 2.35–2.37 Å
   Se: 2 Ge at 2.35–2.37 Å

c) P2_1/c, 86.6 Å³ per formula unit, relative energy 6 meV/atom
   Ge: 4 Se at 2.34–2.37 Å
   Se: 2 Ge at 2.34–2.37 Å